## Relaxed crystal structures (calculated, ±0.7 kcal/mol per atom)

### RbFeF4
Space group P4/mmm (No. 123), 6 atoms in the conventional cell
Cell: a = 3.860 Å, c = 6.378 Å
Rb ×1 at 0.5000 0.5000 0.0000
Fe ×1 at 0.0000 0.0000 0.5000
F ×2 at 0.0000 0.0000 0.7943
F ×2 at 0.0000 0.5000 0.5000
Volume 95.0 Å³ per formula unit, formation energy -385 kcal/mol

### RbFeF4
Space group P4/mbm (No. 127), 12 atoms in the conventional cell
Cell: a = 5.318 Å, c = 6.395 Å
Rb ×2 at 0.5000 0.0000 0.5000
Fe ×2 at 0.5000 0.5000 0.0000
F ×4 at 0.5000 0.5000 0.2934
F ×4 at 0.3145 0.8145 0.0000
Volume 90.4 Å³ per formula unit, formation energy -387 kcal/mol

### Sr5Fe3F19
Space group P1 (No. 1), 54 atoms in the conventional cell
Cell: a = 8.412 Å, b = 9.963 Å, c = 10.107 Å, α = 83.37 °, β = 70.70 °, γ = 75.77 °
Sr ×1 at 0.9793 0.7056 0.1128
Sr ×1 at 0.3604 0.2764 0.1042
Sr ×1 at 0.2553 0.5364 0.5211
Sr ×1 at 0.1241 0.9099 0.6699
Sr ×1 at 0.3557 0.8686 0.2642
Sr ×1 at 0.5437 0.1416 0.7102
Sr ×1 at 0.8659 0.1525 0.3172
Sr ×1 at 0.7571 0.5036 0.5093
Sr ×1 at 0.6979 0.7250 0.8384
Sr ×1 at 0.9382 0.3226 0.8563
Fe ×1 at 0.2474 0.9951 0.9574
Fe ×1 at 0.2012 0.2310 0.4779
Fe ×1 at 0.7777 0.0363 0.0364
Fe ×1 at 0.3173 0.5339 0.8401
Fe ×1 at 0.6292 0.5367 0.1737
Fe ×1 at 0.8524 0.8396 0.5089
F ×1 at 0.0905 0.2527 0.3317
F ×1 at 0.1923 0.0704 0.1433
F ×1 at 0.0488 0.4125 0.5233
F ×1 at 0.3619 0.3190 0.3354
F ×1 at 0.1951 0.4966 0.0407
F ×1 at 0.0329 0.9393 0.4211
F ×1 at 0.3415 0.9577 0.7595
F ×1 at 0.2261 0.1894 0.9046
F ×1 at 0.1474 0.7090 0.8450
F ×1 at 0.3326 0.2616 0.5907
F ×1 at 0.2159 0.8319 0.0703
F ×1 at 0.1562 0.4660 0.7781
F ×1 at 0.3927 0.5950 0.2845
F ×1 at 0.5464 0.0553 0.1563
F ×1 at 0.7072 0.3965 0.2996
F ×1 at 0.3000 0.0432 0.4409
F ×1 at 0.7102 0.6470 0.2805
F ×1 at 0.3170 0.7634 0.4928
F ×1 at 0.7377 0.2616 0.5422
F ×1 at 0.4547 0.5328 0.6429
F ×1 at 0.6919 0.9978 0.4708
F ×1 at 0.4485 0.6354 0.8823
F ×1 at 0.4519 0.3497 0.8539
F ×1 at 0.5680 0.7179 0.0859
F ×1 at 0.4856 0.9709 0.9343
F ×1 at 0.7154 0.1509 0.8912
F ×1 at 0.6763 0.7427 0.5960
F ×1 at 0.8315 0.1982 0.0868
F ×1 at 0.8494 0.5298 0.0233
F ×1 at 0.8590 0.9464 0.1879
F ×1 at 0.0444 0.1665 0.6488
F ×1 at 0.5782 0.4178 0.0700
F ×1 at 0.7837 0.4984 0.7449
F ×1 at 0.9579 0.7029 0.3680
F ×1 at 0.0286 0.0137 0.9163
F ×1 at 0.8154 0.8582 0.9669
F ×1 at 0.7960 0.9390 0.6856
F ×1 at 0.9909 0.7162 0.6178
Volume 387.2 Å³ per formula unit, formation energy -2166 kcal/mol

### SrFeF5
Space group P2_1/c (No. 14), 56 atoms in the conventional cell
Cell: a = 7.005 Å, b = 7.226 Å, c = 14.605 Å, β = 95.28 °
Sr ×4 at 0.5004 0.1532 0.1379
Sr ×4 at 0.1897 0.6554 0.0867
Fe ×4 at 0.3108 0.1833 0.3749
Fe ×4 at 0.0066 0.1182 0.1614
F ×4 at 0.4576 0.3242 0.4661
F ×4 at 0.1519 0.0775 0.4591
F ×4 at 0.1066 0.3646 0.3534
F ×4 at 0.4704 0.3096 0.2936
F ×4 at 0.1959 0.5022 0.5950
F ×4 at 0.8174 0.3047 0.5680
F ×4 at 0.8137 0.3376 0.7428
F ×4 at 0.1833 0.4473 0.7706
F ×4 at 0.1549 0.1680 0.6504
F ×4 at 0.4965 0.5107 0.8911
Volume 92.0 Å³ per formula unit, formation energy -536 kcal/mol

### TlFeF3
Space group Pm-3m (No. 221), 5 atoms in the conventional cell
Cell: a = 4.158 Å
Tl ×1 at 0.5000 0.5000 0.5000
Fe ×1 at 0.0000 0.0000 0.0000
F ×3 at 0.5000 0.0000 0.0000
Volume 71.9 Å³ per formula unit, formation energy -253 kcal/mol

### YFeF5
Space group Imm2 (No. 44), 14 atoms in the conventional cell
Cell: a = 7.335 Å, b = 7.938 Å, c = 4.320 Å
Y ×2 at 0.5000 0.5000 0.5219
Fe ×2 at 0.5000 0.0000 0.3512
F ×4 at 0.7936 0.5000 0.5506
F ×4 at 0.5000 0.2264 0.5022
F ×2 at 0.5000 0.5000 0.0226
Volume 125.8 Å³ per formula unit, formation energy -558 kcal/mol